Relaxed crystal structure (calculated, ±0.03 eV per atom)

### Cs2AgCeCl6
Space group Fm-3m (No. 225), 40 atoms in the conventional cell
Cell: a = 10.822 Å
Cs ×8 at 0.2500 0.7500 0.7500; neighbours 12 Cl at 3.83 Å
Ce ×4 at 0.5000 0.0000 0.5000; neighbours 6 Cl at 2.72 Å
Ag ×4 at 0.0000 0.0000 0.5000; neighbours 6 Cl at 2.69 Å
Cl ×24 at 0.2490 0.0000 0.5000; neighbours 1 Ag at 2.69 Å, 1 Ce at 2.72 Å, 4 Cs at 3.83 Å
Volume 316.8 Å³ per formula unit, formation energy -21.69 eV per formula unit